## Relaxed crystal structures (calculated, from a machine-learned potential, ±1.2 kcal/mol per atom)

Er3NiSi3
Space group C2/m (No. 12), 28 atoms in the conventional cell
Cell: a = 10.184 Å, b = 4.132 Å, c = 13.374 Å, β = 110.64 °
Er ×4 at 0.5315 0.0000 0.8807
Er ×4 at 0.3973 0.0000 0.5784
Er ×4 at 0.7522 0.5000 0.2720
Si ×4 at 0.6365 0.5000 0.0424
Si ×4 at 0.5451 0.5000 0.7356
Si ×4 at 0.1135 0.0000 0.5760
Ni ×4 at 0.2481 0.0000 0.9003
Volume 131.7 Å³ per formula unit, formation energy -143 kcal/mol

ErNi10Si2
Space group P4/nmm (No. 129), 26 atoms in the conventional cell, origin choice 2
Cell: a = 8.124 Å, c = 4.637 Å
Er ×2 at 0.2500 0.2500 0.7784
Si ×4 at 0.5000 0.0000 0.5000
Ni ×4 at 0.0000 0.5000 0.0000
Ni ×8 at 0.2500 0.4725 0.2710
Ni ×8 at 0.1036 0.7500 0.2382
Volume 153.0 Å³ per formula unit, formation energy -130 kcal/mol
Same arrangement of atoms: DyNi10Si2, TmNi10Si2, TbNi10Si2, HoNi10Si2

Er4Ni3Si
Space group Pmm2 (No. 25), 8 atoms in the conventional cell
Cell: a = 3.807 Å, b = 4.063 Å, c = 10.229 Å
Er ×1 at 0.0000 0.5000 0.3621
Er ×1 at 0.5000 0.5000 0.8540
Er ×1 at 0.5000 0.0000 0.1426
Er ×1 at 0.0000 0.0000 0.6403
Si ×1 at 0.0000 0.5000 0.0694
Ni ×1 at 0.5000 0.5000 0.5701
Ni ×1 at 0.5000 0.0000 0.4295
Ni ×1 at 0.0000 0.0000 0.9320
Volume 158.2 Å³ per formula unit, formation energy -103 kcal/mol

ErNiSi2
Space group Cmcm (No. 63), 16 atoms in the conventional cell
Cell: a = 3.920 Å, b = 16.493 Å, c = 3.901 Å
Er ×4 at 0.5000 0.3940 0.7500
Si ×4 at 0.0000 0.2501 0.7500
Si ×4 at 0.0000 0.4599 0.2500
Ni ×4 at 0.0000 0.3244 0.2500
Volume 63.1 Å³ per formula unit, formation energy -77 kcal/mol

ErNi2Si2
Space group I4/mmm (No. 139), 10 atoms in the conventional cell
Cell: a = 3.913 Å, c = 9.526 Å
Er ×2 at 0.0000 0.0000 0.0000
Si ×4 at 0.0000 0.0000 0.6250
Ni ×4 at 0.0000 0.5000 0.7500
Volume 72.9 Å³ per formula unit, formation energy -98 kcal/mol
Same arrangement of atoms: YIr2Si2, PuOs2Si2, LuCo2Ge2, CeCo2As2

Er2NiSi3
Space group P-6m2 (No. 187), 6 atoms in the conventional cell
Cell: a = 3.987 Å, c = 7.735 Å
Er ×2 at 0.0000 0.0000 0.7422
Si ×1 at 0.3333 0.6667 0.0000
Si ×1 at 0.6667 0.3333 0.5000
Si ×1 at 0.6667 0.3333 0.0000
Ni ×1 at 0.3333 0.6667 0.5000
Volume 106.5 Å³ per formula unit, formation energy -98 kcal/mol
Same arrangement of atoms: Nd2FeSi3, Pr2NiGe3, Pr2NiSi3, Ce2NiSi3


SmErNi2
Space group Amm2 (No. 38), 8 atoms in the conventional cell
Cell: a = 4.202 Å, b = 3.696 Å, c = 10.259 Å
Sm ×2; neighbours 7 Ni at 2.89–2.91 Å, 6 Er at 3.56–3.60 Å, 4 Sm at 3.70–4.20 Å
Er ×2; neighbours 7 Ni at 2.83–2.98 Å, 6 Sm at 3.56–3.60 Å, 4 Er at 3.70–4.20 Å
Ni ×2; neighbours 2 Ni at 2.58 Å, 3 Er at 2.83–2.98 Å, 4 Sm at 2.89 Å
Ni ×2; neighbours 2 Ni at 2.58 Å, 4 Er at 2.87 Å, 3 Sm at 2.89–2.91 Å
Volume 79.7 Å³ per formula unit, formation energy -37 kcal/mol

ErNiSn4
Space group Cmmm (No. 65), 24 atoms in the conventional cell
Cell: a = 4.336 Å, b = 28.124 Å, c = 4.385 Å
Er ×4; neighbours 10 Sn at 3.14–3.41 Å, 6 Er at 3.88–4.39 Å
Ni ×4; neighbours 8 Sn at 2.62–2.72 Å, 1 Ni at 2.93 Å
Sn ×4; neighbours 2 Ni at 2.72 Å, 5 Sn at 3.07 Å, 2 Er at 3.20 Å
Sn ×4; neighbours 2 Sn at 2.94 Å, 6 Er at 3.14–3.41 Å
Sn ×4; neighbours 2 Ni at 2.71 Å, 5 Sn at 3.08 Å, 2 Er at 3.20 Å
Sn ×2; neighbours 4 Ni at 2.62 Å, 6 Sn at 3.08 Å
Sn ×2; neighbours 4 Ni at 2.64 Å, 6 Sn at 3.07 Å
Volume 133.7 Å³ per formula unit, formation energy -59 kcal/mol

Er6Ni2Sn
Space group Immm (No. 71), 36 atoms in the conventional cell
Cell: a = 9.139 Å, b = 9.466 Å, c = 10.014 Å
Er ×8; neighbours 3 Ni at 2.69–2.87 Å, 1 Sn at 3.30 Å, 10 Er at 3.36–3.70 Å
Er ×8; neighbours 2 Ni at 2.72–3.13 Å, 2 Sn at 3.05–3.29 Å, 12 Er at 3.36–4.70 Å
Er ×8; neighbours 3 Ni at 2.87–3.08 Å, 2 Sn at 3.17–3.55 Å, 10 Er at 3.44–3.83 Å
Ni ×4; neighbours 1 Ni at 2.46 Å, 8 Er at 2.69–3.13 Å
Ni ×4; neighbours 8 Er at 2.72–3.08 Å, 1 Ni at 2.83 Å
Sn ×2; neighbours 12 Er at 3.29–3.55 Å
Sn ×2; neighbours 8 Er at 3.05–3.17 Å
Volume 216.6 Å³ per formula unit, formation energy -92 kcal/mol

Er2Ni2Sn
Space group P4/mbm (No. 127), 10 atoms in the conventional cell
Cell: a = 7.249 Å, c = 3.608 Å
Er ×4; neighbours 6 Ni at 2.76–2.83 Å, 4 Sn at 3.23 Å, 7 Er at 3.57–3.79 Å
Ni ×4; neighbours 1 Ni at 2.49 Å, 6 Er at 2.76–2.83 Å, 2 Sn at 2.88 Å
Sn ×2; neighbours 4 Ni at 2.88 Å, 8 Er at 3.23 Å
Volume 94.8 Å³ per formula unit, formation energy -76 kcal/mol

ErNiSn
Space group Pnma (No. 62), 12 atoms in the conventional cell
Cell: a = 7.008 Å, b = 4.419 Å, c = 7.565 Å
Er ×4; neighbours 6 Ni at 2.97–3.24 Å, 6 Sn at 3.07–3.16 Å, 6 Er at 3.57–4.42 Å
Ni ×4; neighbours 4 Sn at 2.56–2.75 Å, 6 Er at 2.97–3.24 Å
Sn ×4; neighbours 4 Ni at 2.56–2.75 Å, 6 Er at 3.07–3.16 Å
Volume 58.6 Å³ per formula unit, formation energy -55 kcal/mol

Er5Ni2Te2
Space group Cmcm (No. 63), 36 atoms in the conventional cell
Cell: a = 3.938 Å, b = 14.699 Å, c = 14.690 Å
Er ×8; neighbours 3 Ni at 2.79–2.87 Å, 4 Te at 3.27–3.30 Å, 9 Er at 3.45–4.36 Å
Er ×8; neighbours 3 Ni at 2.77–2.92 Å, 3 Te at 3.07–3.15 Å, 10 Er at 3.45–4.36 Å
Er ×4; neighbours 2 Ni at 2.82–3.01 Å, 2 Te at 3.11 Å, 10 Er at 3.45–3.94 Å
Ni ×4; neighbours 2 Ni at 2.49 Å, 7 Er at 2.79–2.92 Å
Ni ×4; neighbours 2 Ni at 2.49 Å, 7 Er at 2.77–3.01 Å
Te ×8; neighbours 8 Er at 3.07–3.30 Å
Volume 212.6 Å³ per formula unit, formation energy -190 kcal/mol